Relaxed crystal structures (computed, ±1.2 kcal/mol per atom)

### LiCrH2PO5
Space group Pca2_1 (No. 29), 80 atoms in the conventional cell
Cell: a = 15.844 Å, b = 5.248 Å, c = 10.134 Å
Li ×4 at 0.4909 0.4935 0.1536; neighbours 4 O at 1.86–1.93 Å
Li ×4 at 0.2411 0.9520 0.4170; neighbours 4 O at 1.86–1.96 Å
Cr ×4 at 0.1680 0.5779 0.1696; neighbours 5 O at 2.00–2.36 Å
Cr ×4 at 0.4178 0.8655 0.4002; neighbours 5 O at 2.00–2.33 Å
P ×4 at 0.0872 0.0098 0.2292; neighbours 4 O at 1.52–1.57 Å
P ×4 at 0.3368 0.4332 0.3429; neighbours 4 O at 1.52–1.56 Å
H ×4 at 0.3817 0.1313 0.0179; neighbours 1 O at 0.97 Å
H ×4 at 0.3753 0.6671 0.0416; neighbours 1 O at 0.97 Å
H ×4 at 0.3100 0.1651 0.1196; neighbours 1 O at 0.98 Å
H ×4 at 0.0527 0.6778 0.4421; neighbours 1 O at 0.97 Å
O ×4 at 0.4198 0.5633 0.0043; neighbours 2 H at 0.97 Å, 1 Li at 1.92 Å
O ×4 at 0.3347 0.0427 0.0579; neighbours 2 H at 0.97 Å, 1 Li at 1.93 Å
O ×4 at 0.0610 0.8031 0.1256; neighbours 1 P at 1.57 Å, 1 Li at 1.93 Å, 2 Cr at 2.12–2.33 Å
O ×4 at 0.0853 0.2753 0.1698; neighbours 1 P at 1.52 Å, 1 Li at 1.93 Å, 1 Cr at 2.06 Å
O ×4 at 0.7794 0.5699 0.2218; neighbours 1 P at 1.53 Å, 1 Cr at 2.00 Å
O ×4 at 0.1777 0.9245 0.2637; neighbours 1 P at 1.54 Å, 1 Li at 1.86 Å, 1 Cr at 2.06 Å
O ×4 at 0.9270 0.4813 0.3066; neighbours 1 P at 1.54 Å, 1 Li at 1.86 Å, 1 Cr at 2.06 Å
O ×4 at 0.0302 0.9902 0.3505; neighbours 1 P at 1.53 Å, 1 Cr at 2.00 Å
O ×4 at 0.3377 0.1724 0.4083; neighbours 1 P at 1.52 Å, 1 Li at 1.92 Å, 1 Cr at 2.05 Å
O ×4 at 0.3091 0.6451 0.4422; neighbours 1 P at 1.56 Å, 1 Li at 1.96 Å, 2 Cr at 2.12–2.36 Å
Volume 105.3 Å³ per formula unit, formation energy -467 kcal/mol

### LiCrH8P3O13
Space group P-1 (No. 2), 52 atoms in the conventional cell
Cell: a = 6.854 Å, b = 7.698 Å, c = 9.953 Å, α = 82.64 °, β = 75.78 °, γ = 78.01 °
Li ×1 at 0.0000 0.0000 0.0000; neighbours 6 O at 2.03–2.29 Å
Li ×1 at 0.0000 0.5000 0.5000; neighbours 6 O at 1.97–2.22 Å
Cr ×2 at 0.8086 0.8209 0.7692; neighbours 6 O at 2.02–2.52 Å
P ×2 at 0.3248 0.7973 0.7348; neighbours 4 O at 1.49–1.61 Å
P ×2 at 0.2451 0.8083 0.4668; neighbours 4 O at 1.47–1.61 Å
P ×2 at 0.5878 0.4555 0.7327; neighbours 4 O at 1.48–1.62 Å
H ×2 at 0.3702 0.9824 0.9542; neighbours 1 O at 0.97 Å
H ×2 at 0.8334 0.7950 0.4421; neighbours 1 O at 0.96 Å
H ×2 at 0.3171 0.8596 0.0849; neighbours 1 O at 0.98 Å
H ×2 at 0.9246 0.7386 0.2055; neighbours 1 O at 0.98 Å
H ×2 at 0.6842 0.7031 0.3950; neighbours 1 O at 0.96 Å
H ×2 at 0.8607 0.6691 0.0055; neighbours 1 O at 0.99 Å
H ×2 at 0.6529 0.6290 0.9948; neighbours 1 O at 0.98 Å
H ×2 at 0.1044 0.6497 0.0959; neighbours 1 O at 0.97 Å
O ×2 at 0.4804 0.8599 0.7885; neighbours 1 P at 1.49 Å, 1 Cr at 2.17 Å
O ×2 at 0.2778 0.9813 0.0452; neighbours 2 H at 0.97 Å, 1 Li at 2.03 Å, 1 Cr at 2.43 Å
O ×2 at 0.1913 0.9690 0.3754; neighbours 1 P at 1.48 Å, 1 Cr at 2.02 Å
O ×2 at 0.3655 0.8581 0.5713; neighbours 2 P at 1.60 Å
O ×2 at 0.1047 0.8522 0.8020; neighbours 1 P at 1.49 Å, 1 Cr at 2.20 Å, 1 Li at 2.29 Å
O ×2 at 0.9835 0.7424 0.1051; neighbours 2 H at 0.97 Å, 1 Li at 2.13 Å
O ×2 at 0.8263 0.7129 0.3788; neighbours 2 H at 0.96 Å, 1 Li at 2.22 Å
O ×2 at 0.7914 0.6342 0.9397; neighbours 2 H at 0.98 Å, 1 Cr at 2.08 Å
O ×2 at 0.7577 0.5525 0.6709; neighbours 1 P at 1.48 Å, 1 Li at 2.08 Å, 1 Cr at 2.52 Å
O ×2 at 0.0845 0.7101 0.5462; neighbours 1 P at 1.47 Å, 1 Li at 1.97 Å
O ×2 at 0.4300 0.6735 0.3780; neighbours 2 P at 1.61 Å
O ×2 at 0.3707 0.5850 0.7387; neighbours 2 P at 1.60 Å
O ×2 at 0.4216 0.6453 0.1291; neighbours 1 P at 1.48 Å
Volume 248.2 Å³ per formula unit, formation energy -1091 kcal/mol

### LiCrHPO5
Space group P-1 (No. 2), 18 atoms in the conventional cell
Cell: a = 5.060 Å, b = 5.282 Å, c = 7.177 Å, α = 106.57 °, β = 109.21 °, γ = 97.75 °
Li ×2 at 0.7454 0.3925 0.8232; neighbours 5 O at 1.96–2.11 Å
Cr ×1 at 0.0000 0.0000 0.5000; neighbours 6 O at 1.97–1.98 Å
Cr ×1 at 0.0000 0.0000 0.0000; neighbours 6 O at 1.94–1.99 Å
P ×2 at 0.6772 0.3616 0.2311; neighbours 4 O at 1.53–1.54 Å
H ×2 at 0.3565 0.0693 0.3472; neighbours 1 O at 0.98 Å
O ×2 at 0.8415 0.0451 0.7230; neighbours 1 H at 0.98 Å, 1 Li at 1.96 Å, 2 Cr at 1.98 Å
O ×2 at 0.7343 0.2120 0.3879; neighbours 1 P at 1.53 Å, 1 Cr at 1.98 Å
O ×2 at 0.3110 0.3383 0.6634; neighbours 1 P at 1.53 Å, 1 Cr at 1.97 Å, 1 Li at 2.05 Å
O ×2 at 0.3671 0.2430 0.0658; neighbours 1 P at 1.53 Å, 1 Cr at 1.94 Å, 1 Li at 2.09 Å
O ×2 at 0.8897 0.3403 0.1179; neighbours 1 P at 1.54 Å, 1 Cr at 1.99 Å, 2 Li at 2.01–2.11 Å
Volume 84.0 Å³ per formula unit, formation energy -489 kcal/mol

### Li4CrH8P6O22
Space group P-1 (No. 2), 41 atoms in the conventional cell
Cell: a = 6.976 Å, b = 7.216 Å, c = 8.855 Å, α = 92.87 °, β = 104.47 °, γ = 91.20 °
Li ×2 at 0.8779 0.3759 0.5345; neighbours 4 O at 1.96–2.05 Å
Li ×2 at 0.7835 0.4934 0.2257; neighbours 4 O at 1.91–2.04 Å
Cr ×1 at 0.0000 0.0000 0.0000; neighbours 6 O at 2.05–2.39 Å
P ×2 at 0.7801 0.0549 0.2796; neighbours 4 O at 1.48–1.60 Å
P ×2 at 0.5274 0.2137 0.8450; neighbours 4 O at 1.48–1.61 Å
P ×2 at 0.3140 0.2338 0.5285; neighbours 4 O at 1.46–1.60 Å
H ×2 at 0.2651 0.2128 0.2004; neighbours 1 O at 0.99 Å
H ×2 at 0.2677 0.2702 0.0287; neighbours 1 O at 0.98 Å
H ×2 at 0.8958 0.3474 0.8271; neighbours 1 O at 0.97 Å
H ×2 at 0.1092 0.4421 0.1893; neighbours 1 O at 0.97 Å
O ×2 at 0.4356 0.0049 0.8276; neighbours 2 P at 1.60 Å
O ×2 at 0.2200 0.0399 0.5612; neighbours 2 P at 1.60 Å
O ×2 at 0.7924 0.2576 0.3169; neighbours 1 P at 1.48 Å, 2 Li at 1.92–2.01 Å
O ×2 at 0.0666 0.0301 0.7899; neighbours 1 P at 1.49 Å, 1 Cr at 2.05 Å
O ×2 at 0.7389 0.2133 0.9290; neighbours 1 P at 1.48 Å, 1 Cr at 2.39 Å
O ×2 at 0.1808 0.2306 0.0941; neighbours 2 H at 0.98 Å, 1 Cr at 2.07 Å
O ×2 at 0.5145 0.2523 0.6656; neighbours 2 P at 1.60 Å
O ×2 at 0.3711 0.2185 0.3804; neighbours 1 P at 1.46 Å
O ×2 at 0.3906 0.3407 0.9000; neighbours 1 P at 1.49 Å, 1 Li at 1.91 Å
O ×2 at 0.0617 0.5551 0.2306; neighbours 2 H at 0.97 Å, 2 Li at 1.97–2.05 Å
O ×2 at 0.1778 0.3827 0.5564; neighbours 1 P at 1.50 Å, 3 Li at 1.96–2.05 Å
Volume 430.8 Å³ per formula unit, formation energy -1980 kcal/mol

### LiCrH8P3O13
Space group P-1 (No. 2), 52 atoms in the conventional cell
Cell: a = 7.570 Å, b = 8.244 Å, c = 9.267 Å, α = 82.50 °, β = 89.70 °, γ = 69.88 °
Li ×2 at 0.7723 0.7731 0.2615; neighbours 4 O at 1.92–2.16 Å
Cr ×1 at 0.0000 0.5000 0.0000; neighbours 4 O at 2.02 Å
Cr ×1 at 0.5000 0.0000 0.5000; neighbours 4 O at 2.02–2.05 Å
P ×2 at 0.7169 0.2913 0.0597; neighbours 4 O at 1.48–1.60 Å
P ×2 at 0.1884 0.6459 0.2425; neighbours 4 O at 1.47–1.63 Å
P ×2 at 0.0303 0.0318 0.2285; neighbours 4 O at 1.47–1.62 Å
H ×2 at 0.2549 0.1369 0.0168; neighbours 1 O at 0.98 Å
H ×2 at 0.3668 0.2622 0.9862; neighbours 1 O at 0.97 Å
H ×2 at 0.5456 0.1082 0.2280; neighbours 1 O at 0.99 Å
H ×2 at 0.2402 0.3815 0.4653; neighbours 1 O at 0.98 Å
H ×2 at 0.4193 0.9933 0.2388; neighbours 1 O at 1.00 Å
H ×2 at 0.7704 0.1381 0.4444; neighbours 1 O at 0.99 Å
H ×2 at 0.1141 0.2675 0.4576; neighbours 1 O at 0.97 Å
H ×2 at 0.6332 0.2680 0.5374; neighbours 1 O at 0.98 Å
O ×2 at 0.2722 0.2258 0.9429; neighbours 2 H at 0.97 Å, 1 Li at 1.92 Å
O ×2 at 0.8751 0.1018 0.0959; neighbours 2 P at 1.60 Å
O ×2 at 0.7972 0.4223 0.0969; neighbours 1 P at 1.49 Å, 1 Cr at 2.02 Å
O ×2 at 0.5376 0.2857 0.1200; neighbours 1 P at 1.48 Å
O ×2 at 0.2147 0.0287 0.1721; neighbours 1 P at 1.48 Å
O ×2 at 0.3100 0.6908 0.1137; neighbours 2 P at 1.59 Å
O ×2 at 0.0775 0.5406 0.1981; neighbours 1 P at 1.49 Å, 1 Cr at 2.03 Å
O ×2 at 0.9598 0.1199 0.3566; neighbours 1 P at 1.47 Å
O ×2 at 0.0284 0.8343 0.2555; neighbours 2 P at 1.62 Å, 1 Li at 2.16 Å
O ×2 at 0.5379 0.9980 0.2809; neighbours 2 H at 0.99 Å, 1 Cr at 2.05 Å, 1 Li at 2.11 Å
O ×2 at 0.3054 0.5794 0.3786; neighbours 1 P at 1.47 Å
O ×2 at 0.2132 0.2813 0.5155; neighbours 2 H at 0.97 Å, 1 Li at 2.05 Å
O ×2 at 0.6528 0.1589 0.4979; neighbours 2 H at 0.98 Å, 1 Cr at 2.02 Å
Volume 268.9 Å³ per formula unit, formation energy -1081 kcal/mol

### LiCrH2PO5
Space group P2_1/c (No. 14), 40 atoms in the conventional cell
Cell: a = 9.373 Å, b = 7.334 Å, c = 5.657 Å, β = 93.39 °
Li ×4 at 0.8359 0.5081 0.5015; neighbours 4 O at 1.95–2.14 Å
Cr ×4 at 0.5134 0.8058 0.7964; neighbours 5 O at 2.01–2.38 Å
P ×4 at 0.7072 0.4728 0.9838; neighbours 4 O at 1.50–1.59 Å
H ×4 at 0.9387 0.2862 0.8758; neighbours 1 O at 0.98 Å
H ×4 at 0.0156 0.1335 0.7367; neighbours 1 O at 0.97 Å
O ×4 at 0.5879 0.5481 0.7982; neighbours 1 P at 1.59 Å, 2 Cr at 2.01–2.07 Å
O ×4 at 0.6585 0.2244 0.5292; neighbours 1 P at 1.54 Å, 2 Cr at 2.03–2.38 Å
O ×4 at 0.7037 0.9111 0.7104; neighbours 1 P at 1.54 Å, 1 Cr at 2.03 Å, 1 Li at 2.09 Å
O ×4 at 0.8482 0.4796 0.8708; neighbours 1 P at 1.50 Å, 1 Li at 2.10 Å
O ×4 at 0.9774 0.1618 0.8882; neighbours 2 H at 0.97 Å, 2 Li at 1.95–2.14 Å
Volume 97.0 Å³ per formula unit, formation energy -463 kcal/mol